Crystal structure (computed, from a machine-learned potential, ±0.03 eV per atom)

### MgMoO4
Space group C2/m (No. 12), 48 atoms in the conventional cell
Cell: a = 10.263 Å, b = 9.250 Å, c = 7.013 Å, β = 106.92 °
Mg ×4 at 0.2001 0.5000 0.8558; neighbours 6 O at 2.02–2.13 Å
Mg ×4 at 0.0000 0.3227 0.5000; neighbours 6 O at 2.03–2.15 Å
Mo ×4 at 0.2706 0.5000 0.4043; neighbours 4 O at 1.73–1.84 Å
Mo ×4 at 0.0000 0.2497 0.0000; neighbours 4 O at 1.73–1.80 Å
O ×4 at 0.2008 0.5000 0.1447; neighbours 1 Mo at 1.75 Å, 1 Mg at 2.02 Å
O ×8 at 0.1339 0.1562 0.5283; neighbours 1 Mo at 1.73 Å, 1 Mg at 2.03 Å
O ×4 at 0.1406 0.5000 0.5389; neighbours 1 Mo at 1.84 Å, 3 Mg at 2.13–2.15 Å
O ×8 at 0.0420 0.6525 0.8039; neighbours 1 Mo at 1.80 Å, 2 Mg at 2.06–2.10 Å
O ×8 at 0.8583 0.1441 0.8903; neighbours 1 Mo at 1.73 Å, 1 Mg at 2.06 Å
Volume 79.6 Å³ per formula unit, formation energy -14.63 eV per formula unit